# Mixtures of solids and their lowest-energy products at 0 K (computed)

BeI2 + NiI2: no products of lower energy found

Ce2Se3 + K2Se: no products of lower energy found

2 Li2S + 6 GeS = 3 Ge + 2 GeS2 + Li4GeS4
Formation energies (eV): Li2S -4.634; GeS -0.611; Ge 0.000; GeS2 -1.322; Li4GeS4 -11.249.
ΔE = 3×(0.000) + 2×(-1.322) + 1×(-11.249) − 2×(-4.634) − 6×(-0.611) ≈ -0.96 ± 0.6 eV

Bi2Te3 + 2 Al = 2 Bi + Al2Te3
Formation energies (eV): Bi2Te3 -0.86; Al 0.00; Bi 0.00; Al2Te3 -2.83.
ΔE = 2×(0.00) + 1×(-2.83) − 1×(-0.86) − 2×(0.00) = -1.97 ± 0.3 eV

2 IrI3 + 6 Hg = 2 Ir + 3 Hg2I2
Formation energies (eV): IrI3 -0.718; Hg 0.000; Ir 0.000; Hg2I2 -1.191.
ΔE = 2×(0.000) + 3×(-1.191) − 2×(-0.718) − 6×(0.000) ≈ -2.14 ± 0.3 eV

13 BeS + 14 Pu = Be13Pu + 13 PuS
Formation energies (eV): BeS -2.671; Pu 0.000; Be13Pu -2.289; PuS -4.288.
ΔE = 1×(-2.289) + 13×(-4.288) − 13×(-2.671) − 14×(0.000) ≈ -23.31 ± 3 eV

HgF2 + PdF2: no products of lower energy found

Rb2Se + MnSe = Rb2MnSe2
Formation energies (eV): Rb2Se -3.748; MnSe -1.915; Rb2MnSe2 -6.464.
ΔE = 1×(-6.464) − 1×(-3.748) − 1×(-1.915) ≈ -0.80 ± 0.15 eV

Ac2O3 + MgO: no products of lower energy found

AlBr3 + FeBr2: no products of lower energy found

* * *

Nd2S3 + OsS2: no products of lower energy found
Cr2O3 + 2 Pm = 2 Cr + Pm2O3   -7.26 ± 0.14 eV
2 TlCl3 + 3 Ca = 2 Tl + 3 CaCl2   -18.41 ± 0.2 eV
3 ZnCl2 + 2 Tb = 3 Zn + 2 TbCl3   -7.93 ± 0.2 eV
CaO + U: no products of lower energy found
FeBr3 + YbBr3: no products of lower energy found
Tc2O7 + Gd2O3: no products of lower energy found
AsF5 + 5 Cs = As + 5 CsF   -15.55 ± 0.2 eV

* * *

MoO3 + MnO2: no products of lower energy found
Sm2O3 + 2 MnO2 → Sm2Mn2O7   -114 ± 18 kJ/mol
3 UCl6 + 2 Rh → 2 RhCl3 + 3 UCl4   -438 ± 40 kJ/mol
3 MnS + 2 Tb → 3 Mn + Tb2S3   -500 ± 30 kJ/mol
ErF3 + Sc: no products of lower energy found
Dy2Se3 + ThSe2: no products of lower energy found
Er2S3 + PtS2: no products of lower energy found
BaBr2 + Tc: no products of lower energy found

* * *

ZnBr2 + CaBr2: no products of lower energy found
Au2O3 + 3 Pr2O3 -> 2 Au + 6 PrO2   -297 ± 40 kJ/mol
PmN + DyN: no products of lower energy found
7 Er2Te3 + 3 As2Te3 -> 8 ErTe3 + 6 ErAsTe   -95 ± 120 kJ/mol
SbF3 + Pr -> Sb + PrF3   -767 ± 10 kJ/mol
Gd2Se3 + MnSe: no products of lower energy found
K2Te + Bi: no products of lower energy found
SbBr3 + PmBr3: no products of lower energy found
MgI2 + NaI: no products of lower energy found
2 GdCl3 + 3 Sr -> 2 Gd + 3 SrCl2   -481 ± 20 kJ/mol